Relaxed crystal structure (computed, from a machine-learned potential, ±0.7 kcal/mol per atom)

Ba3B6Ge2O16
Space group P-1 (No. 2), 27 atoms in the conventional cell
Cell: a = 5.080 Å, b = 7.593 Å, c = 8.579 Å, α = 77.36 °, β = 77.34 °, γ = 88.28 °
Ba ×1; neighbours 14 O at 2.65–3.61 Å
Ba ×2; neighbours 12 O at 2.68–3.54 Å
Ge ×2; neighbours 4 O at 1.73 Å
B ×2; neighbours 4 O at 1.45–1.50 Å
B ×2; neighbours 4 O at 1.44–1.50 Å
B ×2; neighbours 3 O at 1.33–1.41 Å
O ×2; neighbours 1 B at 1.48 Å, 1 Ge at 1.74 Å, 2 Ba at 2.83–3.32 Å
O ×2; neighbours 1 B at 1.50 Å, 1 Ge at 1.74 Å, 2 Ba at 2.91 Å
O ×2; neighbours 1 B at 1.50 Å, 1 Ge at 1.73 Å, 3 Ba at 2.79–3.45 Å
O ×2; neighbours 1 B at 1.47 Å, 1 Ge at 1.73 Å, 2 Ba at 2.79–3.54 Å
O ×2; neighbours 2 B at 1.44 Å, 2 Ba at 2.78–3.28 Å
O ×2; neighbours 1 B at 1.33 Å, 3 Ba at 2.65–2.70 Å
O ×2; neighbours 2 B at 1.39–1.47 Å, 2 Ba at 2.77–2.88 Å
O ×2; neighbours 2 B at 1.41–1.48 Å, 3 Ba at 2.86–3.61 Å
Volume 315.0 Å³ per formula unit, formation energy -1763 kcal/mol